## Relaxed crystal structures (calculated, ±0.05 eV/atom)

### ErCd6
Space group Immm (No. 71), 168 atoms in the conventional cell
Cell: a = 15.283 Å, b = 15.300 Å, c = 15.565 Å
Er ×8 at 0.2009 0.5000 0.3072; neighbours 17 Cd at 3.27–3.61 Å
Er ×8 at 0.0000 0.8085 0.3035; neighbours 16 Cd at 3.21–3.58 Å
Er ×8 at 0.1857 0.2977 0.0000; neighbours 16 Cd at 3.18–3.63 Å
Cd ×16 at 0.3388 0.6607 0.3348; neighbours 7 Cd at 2.88–3.04 Å, 3 Er at 3.27–3.34 Å
Cd ×8 at 0.1521 0.5000 0.0940; neighbours 9 Cd at 2.77–3.14 Å, 3 Er at 3.40–3.46 Å
Cd ×8 at 0.0000 0.5944 0.3465; neighbours 9 Cd at 2.78–3.16 Å, 3 Er at 3.34–3.45 Å
Cd ×8 at 0.9026 0.8430 0.5000; neighbours 9 Cd at 2.79–3.14 Å, 3 Er at 3.39–3.44 Å
Cd ×8 at 0.4046 0.5000 0.2400; neighbours 7 Cd at 2.71–3.04 Å, 3 Er at 3.28–3.34 Å
Cd ×8 at 0.0000 0.7776 0.0903; neighbours 6 Cd at 2.81–3.07 Å, 3 Er at 3.35–3.37 Å
Cd ×8 at 0.7371 0.5945 0.5000; neighbours 8 Cd at 2.89–3.00 Å, 3 Er at 3.21–3.46 Å
Cd ×4 at 0.5000 0.5000 0.0880; neighbours 9 Cd at 2.74–3.21 Å, 2 Er at 3.38 Å
Cd ×4 at 0.5000 0.0993 0.5000; neighbours 9 Cd at 3.04–3.34 Å, 2 Er at 3.25 Å
Cd ×4 at 0.4029 0.0000 0.0000; neighbours 9 Cd at 2.92–3.23 Å, 2 Er at 3.40 Å
Cd ×4 at 0.3098 0.5000 0.0000; neighbours 10 Cd at 2.79–3.21 Å, 2 Er at 3.63 Å
Cd ×4 at 0.0000 0.5000 0.1912; neighbours 10 Cd at 2.77–3.34 Å, 2 Er at 3.56 Å
Cd ×4 at 0.0000 0.6874 0.5000; neighbours 10 Cd at 2.78–3.23 Å, 2 Er at 3.58 Å
Cd ×16 at 0.2948 0.6229 0.1558; neighbours 7 Cd at 2.84–3.08 Å, 3 Er at 3.18–3.37 Å
Cd ×16 at 0.8872 0.6601 0.1987; neighbours 8 Cd at 2.89–3.45 Å, 3 Er at 3.27–3.35 Å
Cd ×16 at 0.8409 0.6971 0.6181; neighbours 7 Cd at 2.89–3.05 Å, 3 Er at 3.21–3.37 Å
Cd ×8 at 0.4103 0.5000 0.4140; neighbours 7 Cd at 2.68–2.99 Å, 1 Er at 3.61 Å
Volume 151.7 Å³ per formula unit, formation energy -0.196 eV/atom

### AlH3O3
Space group Cm (No. 8), 28 atoms in the conventional cell
Cell: a = 4.864 Å, b = 8.874 Å, c = 4.673 Å, β = 90.28 °
Al ×4 at 0.9806 0.3369 0.0014; neighbours 6 O at 1.87–1.92 Å
H ×4 at 0.9221 0.1105 0.7277; neighbours 1 O at 0.96 Å
H ×2 at 0.8983 0.5000 0.5875; neighbours 1 O at 0.97 Å
H ×4 at 0.7029 0.2782 0.4088; neighbours 1 O at 0.97 Å
H ×2 at 0.3180 0.5000 0.2439; neighbours 1 O at 0.97 Å
O ×4 at 0.7970 0.1914 0.7688; neighbours 1 H at 0.96 Å, 2 Al at 1.91 Å
O ×2 at 0.3300 0.0000 0.7824; neighbours 1 H at 0.97 Å, 2 Al at 1.92 Å
O ×4 at 0.6614 0.3154 0.2178; neighbours 1 H at 0.97 Å, 2 Al at 1.87–1.90 Å
O ×2 at 0.1208 0.5000 0.2166; neighbours 1 H at 0.97 Å, 2 Al at 1.89 Å
Volume 50.4 Å³ per formula unit, formation energy -1.977 eV/atom

### V3O4F2
Space group P2_1 (No. 4), 18 atoms in the conventional cell
Cell: a = 5.490 Å, b = 4.571 Å, c = 7.545 Å, β = 94.04 °
V ×2 at 0.7474 0.4980 0.5000; neighbours 4 O at 1.96–2.01 Å, 2 F at 2.03 Å
V ×2 at 0.0761 0.4495 0.8395; neighbours 4 O at 1.73–2.06 Å, 2 F at 2.07–2.09 Å
V ×2 at 0.4255 0.5298 0.1640; neighbours 4 O at 1.89–2.00 Å, 2 F at 2.06 Å
O ×2 at 0.9492 0.8096 0.3919; neighbours 3 V at 1.86–2.01 Å
O ×2 at 0.4510 0.6886 0.3971; neighbours 3 V at 1.90–1.98 Å
O ×2 at 0.6295 0.8076 0.0628; neighbours 3 V at 1.85–1.99 Å
O ×2 at 0.1201 0.7175 0.0595; neighbours 3 V at 1.73–2.06 Å
F ×2 at 0.2743 0.7951 0.7393; neighbours 3 V at 2.03–2.09 Å
F ×2 at 0.7867 0.7044 0.7385; neighbours 3 V at 2.03–2.07 Å
Volume 94.4 Å³ per formula unit, formation energy -2.709 eV/atom

### Li2Fe3TiO8
Space group R-3m (No. 166), 42 atoms in the conventional cell
Cell: a = 5.873 Å, c = 14.401 Å
Li ×6 at 0.6667 0.3333 0.2075; neighbours 4 O at 1.97 Å
Ti ×3 at 0.3333 0.6667 0.1667; neighbours 6 O at 1.96 Å
Fe ×9 at 0.6667 0.8333 0.3333; neighbours 6 O at 1.97–2.00 Å
O ×6 at 0.6667 0.3333 0.0702; neighbours 3 Fe at 1.97 Å, 1 Li at 1.98 Å
O ×18 at 0.4837 0.5163 0.2518; neighbours 1 Ti at 1.96 Å, 1 Li at 1.97 Å, 2 Fe at 2.00 Å
Volume 143.4 Å³ per formula unit, formation energy -2.079 eV/atom